Crystal structures (calculated, machine-learned potential, ±1.2 kcal/mol per atom)

### Sr2MgCd
Space group Cmmm (No. 65), 8 atoms in the conventional cell
Cell: a = 8.137 Å, b = 8.173 Å, c = 4.094 Å
Sr ×4 at 0.7500 0.7500 0.0000; neighbours 4 Cd at 3.54 Å, 4 Mg at 3.54 Å, 6 Sr at 4.07–4.09 Å
Mg ×2 at 0.0000 0.0000 0.5000; neighbours 8 Sr at 3.54 Å
Cd ×2 at 0.0000 0.5000 0.5000; neighbours 8 Sr at 3.54 Å
Volume 136.2 Å³ per formula unit, formation energy −15 kcal/mol

---

### SrMgCd2
Space group R-3m (No. 166), 12 atoms in the conventional cell
Cell: a = 4.915 Å, c = 16.246 Å
Sr ×3 at 0.3333 0.6667 0.6667; neighbours 8 Cd at 3.38–3.49 Å, 6 Mg at 3.92 Å
Mg ×3 at 0.6667 0.3333 0.8333; neighbours 6 Cd at 2.92 Å, 6 Sr at 3.92 Å
Cd ×6 at 0.0000 0.0000 0.7921; neighbours 3 Mg at 2.92 Å, 3 Cd at 3.14 Å, 4 Sr at 3.38–3.49 Å
Volume 113.3 Å³ per formula unit, formation energy −18 kcal/mol